Crystal structure (calculated, machine-learned potential, ±5 kJ/mol per atom)

SrH12C4N2S4O8
Space group P2_1/c (No. 14), 124 atoms in the conventional cell
Cell: a = 7.684 Å, b = 8.796 Å, c = 20.760 Å, β = 108.00 °
Sr ×4; neighbours 6 O at 2.51–2.73 Å, 2 N at 2.68–2.71 Å
H ×4; neighbours 1 C at 1.09 Å
H ×4; neighbours 1 C at 1.09 Å
H ×4; neighbours 1 C at 1.09 Å
H ×4; neighbours 1 C at 1.09 Å
H ×4; neighbours 1 C at 1.09 Å
H ×4; neighbours 1 C at 1.09 Å
H ×4; neighbours 1 C at 1.09 Å
H ×4; neighbours 1 C at 1.09 Å
H ×4; neighbours 1 C at 1.09 Å
H ×4; neighbours 1 C at 1.09 Å
H ×4; neighbours 1 C at 1.09 Å
H ×4; neighbours 1 C at 1.08 Å
C ×4; neighbours 3 H at 1.08 Å, 1 S at 1.75 Å
C ×4; neighbours 3 H at 1.09 Å, 1 S at 1.76 Å
C ×4; neighbours 3 H at 1.09 Å, 1 S at 1.76 Å
C ×4; neighbours 3 H at 1.09 Å, 1 S at 1.75 Å
S ×4; neighbours 2 O at 1.44 Å, 1 N at 1.59 Å, 1 C at 1.75 Å
S ×4; neighbours 2 O at 1.44 Å, 1 N at 1.59 Å, 1 C at 1.76 Å
S ×4; neighbours 2 O at 1.44 Å, 1 N at 1.59 Å, 1 C at 1.76 Å
S ×4; neighbours 2 O at 1.44 Å, 1 N at 1.60 Å, 1 C at 1.75 Å
N ×4; neighbours 2 S at 1.59 Å, 1 Sr at 2.68 Å
N ×4; neighbours 2 S at 1.59 Å, 1 Sr at 2.71 Å
O ×4; neighbours 1 S at 1.44 Å, 1 Sr at 2.73 Å
O ×4; neighbours 1 S at 1.45 Å, 1 Sr at 2.60 Å
O ×4; neighbours 1 S at 1.44 Å
O ×4; neighbours 1 S at 1.45 Å, 1 Sr at 2.51 Å
O ×4; neighbours 1 S at 1.45 Å, 1 Sr at 2.55 Å
O ×4; neighbours 1 S at 1.44 Å
O ×4; neighbours 1 S at 1.44 Å, 1 Sr at 2.54 Å
O ×4; neighbours 1 S at 1.45 Å, 1 Sr at 2.54 Å
Volume 333.6 Å³ per formula unit, formation energy -2260 kJ/mol


Crystal structures (±0.05 eV/atom)

AlN2SeS2Cl5
Space group P2_1/c (No. 14), 44 atoms in the conventional cell
Cell: a = 9.099 Å, b = 10.525 Å, c = 14.076 Å, β = 127.55 °
Al ×4; neighbours 4 Cl at 2.12–2.16 Å
Se ×4; neighbours 1 N at 1.76 Å, 1 Cl at 2.22 Å, 1 S at 2.28 Å
S ×4; neighbours 2 N at 1.55–1.58 Å
S ×4; neighbours 1 N at 1.61 Å, 1 Se at 2.28 Å
N ×4; neighbours 1 S at 1.58 Å, 1 Se at 1.76 Å
N ×4; neighbours 2 S at 1.55–1.61 Å
Cl ×4; neighbours 1 Se at 2.22 Å
Cl ×4; neighbours 1 Al at 2.14 Å
Cl ×4; neighbours 1 Al at 2.16 Å
Cl ×4; neighbours 1 Al at 2.13 Å
Cl ×4; neighbours 1 Al at 2.12 Å
Volume 267.2 Å³ per formula unit, formation energy -0.563 eV/atom

C6P2TeN2Cl2
Space group P1 (No. 1), 52 atoms in the conventional cell
Cell: a = 8.665 Å, b = 10.396 Å, c = 11.535 Å, α = 87.61 °, β = 78.17 °, γ = 88.39 °
Te ×1; neighbours 1 N at 2.08 Å, 1 C at 2.12 Å
Te ×1; neighbours 1 N at 1.99 Å, 1 C at 2.12 Å
Te ×1; neighbours 1 N at 1.96 Å, 1 C at 2.13 Å
Te ×1; neighbours 1 N at 1.96 Å, 1 C at 2.08 Å
P ×1; neighbours 2 C at 1.67–1.81 Å, 1 N at 1.68 Å, 1 Cl at 2.02 Å
P ×1; neighbours 1 N at 1.54 Å, 2 C at 1.76–1.81 Å, 1 Cl at 2.03 Å
P ×1; neighbours 1 N at 1.53 Å, 2 C at 1.80 Å, 1 Cl at 2.05 Å
P ×1; neighbours 1 N at 1.56 Å, 2 C at 1.75–1.81 Å, 1 Cl at 2.04 Å
P ×1; neighbours 1 N at 1.74 Å, 2 C at 1.78–1.82 Å
P ×1; neighbours 1 N at 1.68 Å, 1 C at 1.82 Å, 1 Cl at 2.31 Å
P ×1; neighbours 2 N at 1.71 Å, 1 C at 1.90 Å
P ×1; neighbours 1 N at 1.74 Å, 2 C at 1.79–1.89 Å
C ×1; neighbours 1 N at 1.24 Å, 1 C at 1.27 Å
C ×1; neighbours 1 N at 1.25 Å, 1 C at 1.26 Å
C ×1; neighbours 1 N at 1.24 Å, 1 C at 1.28 Å
C ×1; neighbours 1 N at 1.24 Å, 1 C at 1.28 Å
C ×1; neighbours 1 C at 1.33 Å, 1 P at 1.81 Å, 1 Te at 2.13 Å
C ×1; neighbours 1 C at 1.33 Å, 1 P at 1.81 Å, 1 Te at 2.08 Å
C ×1; neighbours 1 C at 1.32 Å, 1 P at 1.80 Å, 1 Te at 2.12 Å
C ×1; neighbours 1 C at 1.33 Å, 1 P at 1.81 Å, 1 Te at 2.12 Å
C ×1; neighbours 2 C at 1.27–1.33 Å
C ×1; neighbours 2 C at 1.26–1.33 Å
C ×1; neighbours 2 C at 1.28–1.32 Å
C ×1; neighbours 2 C at 1.28–1.33 Å
C ×1; neighbours 1 C at 1.26 Å, 1 Cl at 1.70 Å
C ×1; neighbours 1 C at 1.32 Å, 1 Cl at 1.74 Å, 1 P at 1.82 Å
C ×1; neighbours 1 C at 1.45 Å, 1 Cl at 1.82 Å, 2 P at 1.89 Å
C ×1; neighbours 1 C at 1.21 Å, 1 Cl at 1.63 Å
C ×1; neighbours 1 C at 1.35 Å, 2 P at 1.75–1.78 Å
C ×1; neighbours 1 C at 1.32 Å, 2 P at 1.80–1.82 Å
C ×1; neighbours 1 C at 1.22 Å, 1 P at 1.76 Å
C ×1; neighbours 1 C at 1.42 Å, 2 P at 1.67–1.79 Å
C ×1; neighbours 2 C at 1.26–1.35 Å
C ×1; neighbours 2 C at 1.32 Å
C ×1; neighbours 2 C at 1.22–1.45 Å
C ×1; neighbours 2 C at 1.21–1.42 Å
N ×1; neighbours 2 P at 1.68–1.72 Å, 1 Te at 2.08 Å
N ×1; neighbours 1 P at 1.54 Å, 1 Te at 1.99 Å
N ×1; neighbours 1 P at 1.53 Å, 1 Te at 1.96 Å
N ×1; neighbours 1 P at 1.56 Å, 1 Te at 1.96 Å
N ×1; neighbours 1 C at 1.24 Å, 1 P at 1.74 Å
N ×1; neighbours 1 C at 1.25 Å, 1 P at 1.68 Å
N ×1; neighbours 1 C at 1.24 Å, 1 P at 1.71 Å
N ×1; neighbours 1 C at 1.24 Å, 1 P at 1.74 Å
Cl ×1; neighbours 1 C at 1.82 Å
Cl ×1; neighbours 1 C at 1.63 Å
Cl ×1; neighbours 1 C at 1.70 Å, 1 P at 2.31 Å
Cl ×1; neighbours 1 C at 1.74 Å
Cl ×1; neighbours 1 P at 2.05 Å
Cl ×1; neighbours 1 P at 2.04 Å
Cl ×1; neighbours 1 P at 2.02 Å
Cl ×1; neighbours 1 P at 2.03 Å
Volume 254.0 Å³ per formula unit, formation energy 0.618 eV/atom

NdBi
Space group Fm-3m (No. 225), 8 atoms in the conventional cell
Cell: a = 6.389 Å
Nd ×4; neighbours 6 Bi at 3.19 Å, 12 Nd at 4.52 Å
Bi ×4; neighbours 6 Nd at 3.19 Å
Volume 65.2 Å³ per formula unit, formation energy -1.219 eV/atom

SmThUS5
Space group P2_12_12_1 (No. 19), 32 atoms in the conventional cell
Cell: a = 7.426 Å, b = 8.097 Å, c = 11.833 Å
Sm ×4; neighbours 8 S at 2.86–3.11 Å
Th ×4; neighbours 8 S at 2.83–2.97 Å
U ×4; neighbours 8 S at 2.67–3.70 Å
S ×4; neighbours 2 U at 2.67–2.72 Å, 2 Sm at 2.86 Å
S ×4; neighbours 2 U at 2.69–2.76 Å, 2 Th at 2.83–2.89 Å
S ×4; neighbours 2 U at 2.81–3.70 Å, 2 Th at 2.87 Å, 2 Sm at 2.91–2.99 Å
S ×4; neighbours 1 U at 2.79 Å, 2 Th at 2.93–2.97 Å, 2 Sm at 3.00–3.11 Å
S ×4; neighbours 1 U at 2.88 Å, 2 Th at 2.90 Å, 2 Sm at 2.94–2.99 Å
Volume 177.9 Å³ per formula unit, formation energy -2.193 eV/atom